Relaxed crystal structures (calculated, ±0.05 eV per atom)

PrPtSb
Space group P6_3mc (No. 186), 6 atoms in the conventional cell
Cell: a = 4.519 Å, c = 7.965 Å
Pr ×2 at 0.0000 0.0000 0.7511; neighbours 6 Pt at 3.12–3.46 Å, 6 Sb at 3.21–3.35 Å, 8 Pr at 3.98–4.52 Å
Sb ×2 at 0.6667 0.3333 0.9866; neighbours 3 Pt at 2.64 Å, 6 Pr at 3.21–3.35 Å
Pt ×2 at 0.6667 0.3333 0.5362; neighbours 3 Sb at 2.64 Å, 6 Pr at 3.12–3.46 Å
Volume 70.4 Å³ per formula unit, formation energy -3.77 eV per formula unit

Pr8Pt17Sb14
Space group I4cm (No. 108), 156 atoms in the conventional cell
Cell: a = 12.406 Å, c = 21.491 Å
Pr ×8 at 0.2487 0.7487 0.1808; neighbours 9 Pt at 3.15–3.90 Å, 8 Sb at 3.23–4.10 Å, 4 Pr at 4.37–4.41 Å
Pr ×4 at 0.0000 0.0000 0.1747; neighbours 9 Pt at 3.36–3.72 Å, 8 Sb at 3.44–3.58 Å, 4 Pr at 4.39 Å
Pr ×4 at 0.5000 0.0000 0.1703; neighbours 10 Pt at 3.20–3.80 Å, 6 Sb at 3.33–3.36 Å, 4 Pr at 4.37–4.41 Å
Pr ×16 at 0.0168 0.2481 0.4228; neighbours 8 Sb at 3.16–4.01 Å, 8 Pt at 3.25–3.57 Å, 4 Pr at 4.12–4.71 Å
Sb ×16 at 0.2550 0.0076 0.2370; neighbours 5 Pt at 2.55–2.67 Å, 5 Pr at 3.23–4.01 Å
Sb ×16 at 0.1497 0.1269 0.0527; neighbours 5 Pt at 2.63–2.84 Å, 4 Pr at 3.34–3.78 Å
Sb ×4 at 0.0000 0.0000 0.3786; neighbours 5 Pt at 2.65 Å, 4 Pr at 3.23 Å
Sb ×8 at 0.5975 0.0975 0.0375; neighbours 5 Pt at 2.73 Å, 4 Pr at 3.33–4.10 Å
Sb ×4 at 0.5000 0.0000 0.4039; neighbours 4 Pt at 2.63–3.31 Å, 4 Pr at 3.16 Å
Sb ×8 at 0.2219 0.7219 0.3556; neighbours 5 Pt at 2.56–2.68 Å, 5 Pr at 3.32–3.78 Å
Pt ×16 at 0.0210 0.2527 0.1196; neighbours 4 Sb at 2.55–2.73 Å, 1 Pt at 2.88 Å, 4 Pr at 3.15–3.60 Å
Pt ×8 at 0.0835 0.5835 0.3025; neighbours 4 Sb at 2.62–2.68 Å, 3 Pt at 2.90–2.93 Å, 4 Pr at 3.20–3.90 Å
Pt ×8 at 0.1217 0.6217 0.0427; neighbours 4 Sb at 2.74–2.84 Å, 3 Pt at 2.88–2.94 Å, 4 Pr at 3.31–3.71 Å
Pt ×8 at 0.2331 0.7331 0.4744; neighbours 4 Sb at 2.56–2.74 Å, 1 Pt at 2.94 Å, 4 Pr at 3.30 Å
Pt ×16 at 0.1124 0.1245 0.3014; neighbours 4 Sb at 2.60–2.67 Å, 3 Pt at 2.91–2.94 Å, 4 Pr at 3.25–3.57 Å
Pt ×8 at 0.6428 0.1428 0.3034; neighbours 4 Sb at 2.62–3.31 Å, 4 Pt at 2.90 Å, 4 Pr at 3.25–3.80 Å
Pt ×4 at 0.0000 0.0000 0.0017; neighbours 5 Sb at 2.65–2.67 Å, 5 Pr at 3.52–3.72 Å
Volume 826.9 Å³ per formula unit, formation energy -36.59 eV per formula unit

Pr3Pt3Sb4
Space group I-43d (No. 220), 40 atoms in the conventional cell
Cell: a = 9.821 Å
Pr ×12 at 0.2500 0.8750 0.0000; neighbours 4 Pt at 3.01 Å, 8 Sb at 3.37–3.43 Å, 8 Pr at 4.59 Å
Sb ×16 at 0.9191 0.0809 0.5809; neighbours 3 Pt at 2.73 Å, 6 Pr at 3.37–3.43 Å
Pt ×12 at 0.7500 0.8750 0.5000; neighbours 4 Sb at 2.73 Å, 4 Pr at 3.01 Å
Volume 236.8 Å³ per formula unit, formation energy -11.53 eV per formula unit

Pr2Pt3Si3
Space group R-3m (No. 166), 24 atoms in the conventional cell
Cell: a = 4.120 Å, c = 31.165 Å
Pr ×6 at 0.6667 0.3333 0.5835; neighbours 7 Si at 3.02–3.52 Å, 7 Pt at 3.06–3.52 Å, 6 Pr at 4.12 Å
Si ×6 at 0.6667 0.3333 0.4761; neighbours 3 Pt at 2.49 Å, 4 Pr at 3.02–3.35 Å
Si ×3 at 0.6667 0.3333 0.3333; neighbours 6 Pt at 2.47 Å, 6 Pr at 3.52 Å
Pt ×6 at 0.0000 0.0000 0.3545; neighbours 3 Si at 2.47 Å, 3 Pt at 2.72 Å, 4 Pr at 3.06–3.25 Å
Pt ×3 at 0.0000 0.0000 0.5000; neighbours 6 Si at 2.49 Å, 6 Pr at 3.52 Å
Volume 152.7 Å³ per formula unit, formation energy -7.60 eV per formula unit

PrPtSi
Space group I4_1md (No. 109), 12 atoms in the conventional cell
Cell: a = 4.178 Å, c = 14.379 Å
Pr ×4 at 0.0000 0.5000 0.9999; neighbours 6 Pt at 3.15–3.20 Å, 6 Si at 3.18–3.20 Å, 8 Pr at 4.16–4.18 Å
Si ×4 at 0.5000 0.0000 0.9182; neighbours 3 Pt at 2.40 Å, 6 Pr at 3.18–3.20 Å
Pt ×4 at 0.5000 0.0000 0.0858; neighbours 3 Si at 2.40 Å, 6 Pr at 3.15–3.20 Å
Volume 62.7 Å³ per formula unit, formation energy -3.44 eV per formula unit

Pr2Pt3Si5
Space group Ibam (No. 72), 40 atoms in the conventional cell
Cell: a = 9.939 Å, b = 11.546 Å, c = 6.035 Å
Pr ×8 at 0.7322 0.1288 0.0000; neighbours 10 Si at 3.03–3.27 Å, 7 Pt at 3.13–3.41 Å, 4 Pr at 4.13–4.24 Å
Si ×4 at 0.5000 0.0000 0.2500; neighbours 4 Pt at 2.44 Å, 4 Pr at 3.13 Å
Si ×8 at 0.5000 0.7293 0.7500; neighbours 3 Pt at 2.43–2.65 Å, 2 Si at 2.51 Å, 4 Pr at 3.21–3.27 Å
Si ×8 at 0.1491 0.8875 0.5000; neighbours 3 Pt at 2.40–2.48 Å, 2 Si at 2.51 Å, 4 Pr at 3.03–3.25 Å
Pt ×4 at 0.5000 0.5000 0.7500; neighbours 6 Si at 2.48–2.65 Å, 2 Pt at 3.02 Å, 4 Pr at 3.40 Å
Pt ×8 at 0.3888 0.8636 0.5000; neighbours 5 Si at 2.40–2.44 Å, 5 Pr at 3.13–3.41 Å
Volume 173.1 Å³ per formula unit, formation energy -10.11 eV per formula unit

Pr3Pt23Si11
Space group Fm-3m (No. 225), 296 atoms in the conventional cell
Cell: a = 16.828 Å
Pr ×24 at 0.7500 0.2500 0.5000; neighbours 16 Pt at 3.13–4.22 Å, 8 Si at 3.44–3.86 Å
Si ×24 at 0.5000 0.5000 0.8288; neighbours 8 Pt at 2.43–2.47 Å
Si ×32 at 0.6653 0.1653 0.3347; neighbours 7 Pt at 2.40–2.49 Å, 3 Pr at 3.44 Å
Si ×32 at 0.8935 0.8935 0.6065; neighbours 7 Pt at 2.44–2.55 Å, 3 Pr at 3.86 Å
Pt ×32 at 0.5828 0.0828 0.4172; neighbours 4 Si at 2.40–2.47 Å, 6 Pt at 2.79–2.85 Å, 3 Pr at 4.22 Å
Pt ×32 at 0.8082 0.3082 0.1918; neighbours 4 Si at 2.48 Å, 6 Pt at 2.72–2.77 Å, 3 Pr at 3.51 Å
Pt ×24 at 0.5000 0.5000 0.6244; neighbours 4 Si at 2.55 Å, 8 Pt at 2.89–2.96 Å
Pt ×96 at 0.7521 0.0845 0.4155; neighbours 3 Si at 2.41–2.44 Å, 5 Pt at 2.72–2.89 Å, 2 Pr at 3.13 Å
Volume 595.7 Å³ per formula unit, formation energy -31.73 eV per formula unit

PrPtSn
Space group Pnma (No. 62), 12 atoms in the conventional cell
Cell: a = 7.378 Å, b = 4.607 Å, c = 7.950 Å
Pr ×4 at 0.4877 0.7500 0.8037; neighbours 6 Pt at 3.06–3.54 Å, 6 Sn at 3.21–3.37 Å, 6 Pr at 3.79–4.61 Å
Sn ×4 at 0.6767 0.2500 0.5836; neighbours 4 Pt at 2.70–2.85 Å, 6 Pr at 3.21–3.37 Å
Pt ×4 at 0.7899 0.2500 0.9096; neighbours 4 Sn at 2.70–2.85 Å, 6 Pr at 3.06–3.54 Å
Volume 67.6 Å³ per formula unit, formation energy -3.48 eV per formula unit

Relaxed crystal structures (±5 kJ/mol per atom)

Rb3Pr
Space group P2_1/m (No. 11), 8 atoms in the conventional cell
Cell: a = 10.572 Å, b = 4.129 Å, c = 12.366 Å, β = 91.10 °
Rb ×2 at 0.3382 0.2500 0.9126; neighbours 9 Rb at 4.13–5.10 Å, 3 Pr at 4.23–4.28 Å
Rb ×2 at 0.8757 0.2500 0.3649; neighbours 9 Rb at 4.13–4.98 Å, 2 Pr at 4.39 Å
Rb ×2 at 0.3433 0.2500 0.3254; neighbours 8 Rb at 4.13–5.10 Å, 2 Pr at 4.54 Å
Pr ×2 at 0.0622 0.7500 0.0984; neighbours 4 Pr at 3.43–4.13 Å, 7 Rb at 4.23–4.54 Å
Volume 269.9 Å³ per formula unit, formation energy 137 kJ/mol

---

RbPr3
Space group I4/mmm (No. 139), 8 atoms in the conventional cell
Cell: a = 5.339 Å, c = 10.922 Å
Rb ×2 at 0.5000 0.5000 0.5000; neighbours 12 Pr at 3.78–3.82 Å, 4 Rb at 5.34 Å
Pr ×4 at 0.5000 0.0000 0.7500; neighbours 8 Pr at 3.78–3.82 Å, 4 Rb at 3.82 Å
Pr ×2 at 0.5000 0.5000 0.0000; neighbours 4 Rb at 3.78 Å, 8 Pr at 3.82 Å
Volume 155.7 Å³ per formula unit, formation energy 227 kJ/mol

---

Rb3Pr
Space group Fm-3m (No. 225), 16 atoms in the conventional cell
Cell: a = 10.321 Å
Rb ×8 at 0.2500 0.7500 0.7500; neighbours 10 Rb at 4.47–5.16 Å, 4 Pr at 4.47 Å
Rb ×4 at 0.5000 0.0000 0.0000; neighbours 8 Rb at 4.47 Å, 6 Pr at 5.16 Å
Pr ×4 at 0.0000 0.0000 0.0000; neighbours 14 Rb at 4.47–5.16 Å
Volume 274.9 Å³ per formula unit, formation energy 237 kJ/mol

---

RbPrS2
Space group R-3m (No. 166), 12 atoms in the conventional cell
Cell: a = 4.193 Å, c = 22.710 Å
Rb ×3 at 0.6667 0.3333 0.3333; neighbours 6 S at 3.33 Å
Pr ×3 at 0.0000 0.0000 0.5000; neighbours 6 S at 2.85 Å
S ×6 at 0.6667 0.3333 0.5663; neighbours 3 Pr at 2.85 Å, 3 Rb at 3.33 Å
Volume 115.3 Å³ per formula unit, formation energy -820 kJ/mol

---

RbPrSe2
Space group R-3m (No. 166), 12 atoms in the conventional cell
Cell: a = 4.336 Å, c = 23.574 Å
Rb ×3 at 0.3333 0.6667 0.6667; neighbours 6 Se at 3.43 Å
Pr ×3 at 0.6667 0.3333 0.8333; neighbours 6 Se at 2.97 Å
Se ×6 at 0.3333 0.6667 0.9008; neighbours 3 Pr at 2.97 Å, 3 Rb at 3.43 Å
Volume 128.0 Å³ per formula unit, formation energy -774 kJ/mol

---

RbPrTe4
Space group P4/nbm (No. 125), 12 atoms in the conventional cell, origin choice 2
Cell: a = 6.904 Å, c = 8.965 Å
Rb ×2 at 0.2500 0.2500 0.0000; neighbours 8 Te at 3.73 Å, 2 Pr at 4.48 Å, 4 Rb at 4.88 Å
Pr ×2 at 0.2500 0.2500 0.5000; neighbours 8 Te at 3.25 Å, 2 Rb at 4.48 Å, 4 Pr at 4.88 Å
Te ×8 at 0.1078 0.6078 0.2914; neighbours 1 Te at 2.78 Å, 2 Pr at 3.25 Å, 2 Rb at 3.73 Å
Volume 213.7 Å³ per formula unit, formation energy -658 kJ/mol